## Crystal structure (calculated, ±0.6 kJ/mol per atom)

I2
Space group C2/m (No. 12), 2 atoms in the conventional cell
Cell: a = 4.678 Å, b = 7.092 Å, c = 2.948 Å, β = 128.65 °
I ×2 at 0.0000 0.0000 0.0000; neighbours 2 I at 2.95 Å
Volume 76.4 Å³ per formula unit, formation energy 24 kJ/mol